Polymorphs of CrFeCoNi (calculated, ±0.6 kcal/mol)

1) Pm, 44.3 Å³ per formula unit, energy above the lowest 0.0 kcal/mol; a = 4.368 Å, b = 4.035 Å, c = 5.032 Å, β = 90.2 °
   Cr: 4 Fe at 2.47–2.57 Å, 4 Co at 2.49–2.55 Å, 4 Ni at 2.49–2.53 Å
   Fe: 4 Cr at 2.47–2.57 Å, 2 to 4 Ni at 2.50–2.53 Å, 2 to 4 Co at 2.49–2.53 Å, 4 Fe at 2.52–3.51 Å
   Co: 2 to 4 Ni at 2.47 Å, 2 to 4 Fe at 2.49–2.53 Å, 4 Cr at 2.49–2.55 Å, 2 Co at 2.49–2.54 Å
   Ni: 2 to 4 Co at 2.47 Å, 4 Cr at 2.49–2.53 Å, 2 Ni at 2.50–2.54 Å, 2 to 4 Fe at 2.50–2.53 Å

2) P1, 44.7 Å³ per formula unit, energy above the lowest 5.2 kcal/mol; a = 10.026 Å, b = 10.031 Å, c = 10.036 Å, α = 90.1 °, β = 119.9 °, γ = 119.9 °
   Cr: 0 to 6 Fe at 2.40–3.51 Å, 0 to 7 Co at 2.40–2.57 Å, 1 to 5 Ni at 2.47–2.60 Å, 1 to 6 Cr at 2.43–3.47 Å
   Fe: 1 to 7 Cr at 2.40–3.51 Å, 2 to 6 Fe at 2.48–3.55 Å, 0 to 5 Co at 2.45–3.50 Å, 0 to 5 Ni at 2.48–2.57 Å
   Co: 1 to 6 Cr at 2.40–2.57 Å, 1 to 5 Co at 2.48–2.55 Å, 1 to 6 Fe at 2.45–3.50 Å, 0 to 6 Ni at 2.47–2.54 Å
   Ni: 0 to 6 Cr at 2.47–2.60 Å, 1 to 5 Co at 2.47–2.54 Å, 1 to 6 Fe at 2.48–2.57 Å, 1 to 6 Ni at 2.49–2.53 Å